## Crystal structures (computed, ±3 kJ/mol per atom)

MgMo3Te2Se2S2
Space group P1 (No. 1), 10 atoms in the conventional cell
Cell: a = 3.316 Å, b = 3.317 Å, c = 33.189 Å, α = 87.34 °, β = 87.27 °, γ = 60.01 °
Mg ×1 at 0.7634 0.7736 0.7687; neighbours 1 S at 2.64 Å, 1 Se at 2.82 Å
Te ×1 at 0.1985 0.1884 0.4855; neighbours 3 Mo at 2.68 Å
Te ×1 at 0.2355 0.2225 0.3723; neighbours 3 Mo at 2.68 Å
Mo ×1 at 0.3907 0.4049 0.8938; neighbours 6 S at 2.43 Å
Mo ×1 at 0.8837 0.8720 0.4288; neighbours 6 Te at 2.68 Å, 6 Mo at 3.32 Å
Mo ×1 at 0.1456 0.1454 0.6336; neighbours 6 Se at 2.53 Å
Se ×1 at 0.8286 0.8270 0.5837; neighbours 3 Mo at 2.53 Å
Se ×1 at 0.7959 0.7970 0.6836; neighbours 3 Mo at 2.53 Å, 1 Mg at 2.82 Å
S ×1 at 0.7092 0.7247 0.9391; neighbours 3 Mo at 2.43 Å
S ×1 at 0.7388 0.7520 0.8483; neighbours 3 Mo at 2.44 Å, 1 Mg at 2.64 Å
Volume 315.7 Å³ per formula unit, formation energy -519 kJ/mol

MgMo4Te4Se2S2
Space group Cm (No. 8), 26 atoms in the conventional cell
Cell: a = 5.835 Å, b = 3.369 Å, c = 39.447 Å, β = 92.90 °
Mg ×2 at 0.6595 0.5000 0.6299; neighbours 1 S at 2.63 Å, 1 Se at 2.81 Å
Te ×2 at 0.2224 0.5000 0.2986; neighbours 3 Mo at 2.69 Å
Te ×2 at 0.6073 0.0000 0.9467; neighbours 3 Mo at 2.69 Å
Te ×2 at 0.5750 0.0000 0.8524; neighbours 3 Mo at 2.69 Å
Te ×2 at 0.2546 0.5000 0.3929; neighbours 3 Mo at 2.69 Å
Mo ×2 at 0.7578 0.5000 0.8996; neighbours 6 Te at 2.69 Å, 6 Mo at 3.37 Å
Mo ×2 at 0.7935 0.0000 0.5170; neighbours 6 Se at 2.54 Å
Mo ×2 at 0.5315 0.0000 0.7343; neighbours 6 S at 2.45 Å
Mo ×2 at 0.5718 0.5000 0.3457; neighbours 6 Te at 2.69 Å, 6 Mo at 3.37 Å
Se ×2 at 0.6410 0.5000 0.5585; neighbours 3 Mo at 2.54 Å, 1 Mg at 2.81 Å
Se ×2 at 0.6127 0.5000 0.4755; neighbours 3 Mo at 2.54 Å
S ×2 at 0.6853 0.5000 0.6966; neighbours 3 Mo at 2.45 Å, 1 Mg at 2.63 Å
S ×2 at 0.7111 0.5000 0.7720; neighbours 3 Mo at 2.45 Å
Volume 387.2 Å³ per formula unit, formation energy -598 kJ/mol

MgMo4Te4Se2S2
Space group Cm (No. 8), 26 atoms in the conventional cell
Cell: a = 5.806 Å, b = 3.352 Å, c = 29.304 Å, β = 93.79 °
Mg ×2 at 0.5056 0.0000 0.1085; neighbours 1 Se at 2.82 Å, 1 Te at 3.07 Å
Te ×2 at 0.5357 0.0000 0.2135; neighbours 3 Mo at 2.68 Å, 1 Mg at 3.07 Å
Te ×2 at 0.3255 0.0000 0.5855; neighbours 3 Mo at 2.69 Å
Te ×2 at 0.2829 0.0000 0.4580; neighbours 3 Mo at 2.69 Å
Te ×2 at 0.5783 0.0000 0.3412; neighbours 3 Mo at 2.69 Å
Mo ×2 at 0.2886 0.5000 0.9559; neighbours 6 Se at 2.54 Å
Mo ×2 at 0.6375 0.0000 0.5217; neighbours 6 Te at 2.69 Å, 6 Mo at 3.35 Å
Mo ×2 at 0.3850 0.0000 0.7454; neighbours 6 S at 2.45 Å
Mo ×2 at 0.2236 0.0000 0.2771; neighbours 6 Te at 2.68 Å, 6 Mo at 3.35 Å
Se ×2 at 0.4740 0.0000 0.0120; neighbours 3 Mo at 2.54 Å, 1 Mg at 2.82 Å
Se ×2 at 0.9366 0.5000 0.8998; neighbours 3 Mo at 2.54 Å
S ×2 at 0.7011 0.0000 0.6941; neighbours 3 Mo at 2.45 Å
S ×2 at 0.2354 0.5000 0.7967; neighbours 3 Mo at 2.45 Å
Volume 284.5 Å³ per formula unit, formation energy -607 kJ/mol

MgMo3Te2Se2S2
Space group Cm (No. 8), 20 atoms in the conventional cell
Cell: a = 5.747 Å, b = 3.318 Å, c = 33.505 Å, β = 94.86 °
Mg ×2 at 0.0482 0.5000 0.2308; neighbours 1 S at 2.64 Å, 1 Se at 2.82 Å
Te ×2 at 0.3542 0.0000 0.5120; neighbours 3 Mo at 2.68 Å
Te ×2 at 0.4096 0.0000 0.6244; neighbours 3 Mo at 2.68 Å
Mo ×2 at 0.3169 0.5000 0.1066; neighbours 6 S at 2.43 Å
Mo ×2 at 0.2152 0.5000 0.5683; neighbours 6 Te at 2.68 Å, 6 Mo at 3.32 Å
Mo ×2 at 0.2848 0.0000 0.3649; neighbours 6 Se at 2.53 Å
Se ×2 at 0.1425 0.5000 0.4144; neighbours 3 Mo at 2.53 Å
Se ×2 at 0.0937 0.5000 0.3153; neighbours 3 Mo at 2.53 Å, 1 Mg at 2.82 Å
S ×2 at 0.9614 0.5000 0.0616; neighbours 3 Mo at 2.43 Å
S ×2 at 0.0058 0.5000 0.1517; neighbours 3 Mo at 2.44 Å, 1 Mg at 2.64 Å
Volume 318.4 Å³ per formula unit, formation energy -519 kJ/mol

MgMo4Te4Se2S2
Space group P1 (No. 1), 13 atoms in the conventional cell
Cell: a = 3.368 Å, b = 3.368 Å, c = 38.954 Å, α = 89.08 °, β = 88.22 °, γ = 60.00 °
Mg ×1 at 0.7682 0.7888 0.8047; neighbours 1 S at 2.63 Å, 1 Se at 2.81 Å
Te ×1 at 0.9421 0.7965 0.3009; neighbours 3 Mo at 2.69 Å
Te ×1 at 0.1794 0.1263 0.5796; neighbours 3 Mo at 2.69 Å
Te ×1 at 0.2132 0.1270 0.4840; neighbours 3 Mo at 2.69 Å
Te ×1 at 0.9082 0.7957 0.3964; neighbours 3 Mo at 2.69 Å
Mo ×1 at 0.3839 0.4585 0.9190; neighbours 6 Se at 2.54 Å
Mo ×1 at 0.8630 0.7933 0.5318; neighbours 6 Te at 2.69 Å, 6 Mo at 3.37 Å
Mo ×1 at 0.1385 0.1226 0.6991; neighbours 6 S at 2.45 Å
Mo ×1 at 0.2585 0.1294 0.3486; neighbours 6 Te at 2.69 Å, 6 Mo at 3.37 Å
Se ×1 at 0.7024 0.7915 0.9609; neighbours 3 Mo at 2.54 Å
Se ×1 at 0.7322 0.7922 0.8769; neighbours 3 Mo at 2.54 Å, 1 Mg at 2.81 Å
S ×1 at 0.8187 0.7895 0.6609; neighbours 3 Mo at 2.45 Å
S ×1 at 0.7916 0.7889 0.7373; neighbours 3 Mo at 2.45 Å, 1 Mg at 2.63 Å
Volume 382.5 Å³ per formula unit, formation energy -600 kJ/mol

MgMo4Te4Se2S2
Space group R3m (No. 160), 39 atoms in the conventional cell
Cell: a = 3.348 Å, c = 88.207 Å
Mg ×3 at 0.3333 0.6667 0.1791; neighbours 2 Te at 3.09 Å, 6 Mg at 3.35 Å
Te ×3 at 0.3333 0.6667 0.2142; neighbours 3 Mo at 2.68 Å, 1 Mg at 3.10 Å
Te ×3 at 0.3333 0.6667 0.1440; neighbours 3 Mo at 2.68 Å, 1 Mg at 3.09 Å
Te ×3 at 0.0000 0.0000 0.4350; neighbours 3 Mo at 2.69 Å
Te ×3 at 0.3333 0.6667 0.2565; neighbours 3 Mo at 2.69 Å
Mo ×3 at 0.3333 0.6667 0.4562; neighbours 6 Te at 2.68 Å, 6 Mo at 3.35 Å
Mo ×3 at 0.3333 0.6667 0.3121; neighbours 6 Se at 2.54 Å
Mo ×3 at 0.0000 0.0000 0.3822; neighbours 6 S at 2.45 Å
Mo ×3 at 0.0000 0.0000 0.2353; neighbours 6 Te at 2.68 Å, 6 Mo at 3.35 Å
Se ×3 at 0.0000 0.0000 0.3307; neighbours 3 Mo at 2.54 Å
Se ×3 at 0.0000 0.0000 0.2935; neighbours 3 Mo at 2.54 Å
S ×3 at 0.3333 0.6667 0.3651; neighbours 3 Mo at 2.45 Å
S ×3 at 0.3333 0.6667 0.3992; neighbours 3 Mo at 2.45 Å
Volume 285.4 Å³ per formula unit, formation energy -603 kJ/mol

MgMo4Te4Se2S2
Space group P1 (No. 1), 13 atoms in the conventional cell
Cell: a = 3.361 Å, b = 3.361 Å, c = 38.750 Å, α = 88.91 °, β = 88.16 °, γ = 60.00 °
Mg ×1 at 0.2313 0.2144 0.2044; neighbours 1 S at 2.64 Å, 1 Te at 3.11 Å
Te ×1 at 0.0602 0.1944 0.6924; neighbours 3 Mo at 2.69 Å
Te ×1 at 0.2933 0.2240 0.0280; neighbours 3 Mo at 2.69 Å
Te ×1 at 0.2600 0.2197 0.1241; neighbours 3 Mo at 2.69 Å, 1 Mg at 3.11 Å
Te ×1 at 0.0936 0.1987 0.5963; neighbours 3 Mo at 2.69 Å
Mo ×1 at 0.6100 0.5552 0.0761; neighbours 6 Te at 2.69 Å, 6 Mo at 3.36 Å
Mo ×1 at 0.1398 0.2026 0.4699; neighbours 6 Se at 2.54 Å
Mo ×1 at 0.8601 0.8770 0.3110; neighbours 6 S at 2.45 Å
Mo ×1 at 0.7435 0.8632 0.6444; neighbours 6 Te at 2.69 Å, 6 Mo at 3.36 Å
Se ×1 at 0.8211 0.8711 0.4276; neighbours 3 Mo at 2.54 Å
Se ×1 at 0.7918 0.8673 0.5122; neighbours 3 Mo at 2.54 Å
S ×1 at 0.1801 0.2086 0.3494; neighbours 3 Mo at 2.45 Å
S ×1 at 0.2067 0.2121 0.2726; neighbours 3 Mo at 2.45 Å, 1 Mg at 2.64 Å
Volume 378.8 Å³ per formula unit, formation energy -592 kJ/mol

MgMo4Te4Se2S2
Space group P1 (No. 1), 13 atoms in the conventional cell
Cell: a = 3.360 Å, b = 3.360 Å, c = 40.804 Å, α = 87.74 °, β = 87.66 °, γ = 60.00 °
Mg ×1 at 0.8344 0.9101 0.6401; neighbours 1 S at 2.64 Å, 1 Te at 3.10 Å
Te ×1 at 0.2803 0.3484 0.2973; neighbours 3 Mo at 2.69 Å
Te ×1 at 0.8580 0.9334 0.5640; neighbours 3 Mo at 2.69 Å, 1 Mg at 3.10 Å
Te ×1 at 0.8892 0.9612 0.4725; neighbours 3 Mo at 2.69 Å
Te ×1 at 0.2491 0.3202 0.3886; neighbours 3 Mo at 2.69 Å
Mo ×1 at 0.7418 0.8280 0.8927; neighbours 6 Se at 2.54 Å
Mo ×1 at 0.2069 0.2806 0.5184; neighbours 6 Te at 2.69 Å, 6 Mo at 3.36 Å
Mo ×1 at 0.4662 0.5448 0.7415; neighbours 6 S at 2.45 Å
Mo ×1 at 0.9314 0.0010 0.3429; neighbours 6 Te at 2.69 Å, 6 Mo at 3.36 Å
Se ×1 at 0.3946 0.4824 0.9329; neighbours 3 Mo at 2.54 Å
Se ×1 at 0.4223 0.5070 0.8526; neighbours 3 Mo at 2.54 Å
S ×1 at 0.8122 0.8893 0.7050; neighbours 3 Mo at 2.45 Å, 1 Mg at 2.64 Å
S ×1 at 0.7869 0.8669 0.7781; neighbours 3 Mo at 2.45 Å
Volume 398.5 Å³ per formula unit, formation energy -591 kJ/mol

* * *

## Polymorphs of Mo2TeS3 (±4 kJ/mol)

A) P3m1, 157.5 Å³ per formula unit, relative energy 14.5 kJ/mol; a = 3.232 Å, c = 34.825 Å
   Te: 3 Mo at 2.67 Å, 6 Te at 3.23 Å
   Mo: 0 to 6 S at 2.42 Å, 0 to 6 Te at 2.67 Å, 0 to 6 Mo at 3.23 Å
   S: 3 Mo at 2.42 Å
B) P3m1, 152.4 Å³ per formula unit, relative energy 15.9 kJ/mol; a = 3.232 Å, c = 33.699 Å
   Te: 3 Mo at 2.67 Å, 6 Te at 3.23 Å
   Mo: 0 to 6 S at 2.42 Å, 0 to 6 Te at 2.67 Å, 0 to 6 Mo at 3.23 Å
   S: 3 Mo at 2.42 Å
C) P3m1, 115.0 Å³ per formula unit, relative energy 0.0 kJ/mol; a = 3.237 Å, c = 12.670 Å
   Te: 3 Mo at 2.69 Å, 6 Te at 3.24 Å
   Mo: 3 to 6 S at 2.40–2.42 Å, 0 to 3 Te at 2.69 Å
   S: 3 Mo at 2.40–2.42 Å

* * *

## Lowest-energy products of mixtures of solids, 0 K

MoTe2 + UTe3: no products of lower energy found

K2Se + RuSe2: no products of lower energy found

8 GeF2 + 4 Pb -> 5 Ge + Ge3F8 + 4 PbF2
Formation energies (kcal/mol): GeF2 -149.7; Pb 0.0; Ge 0.0; Ge3F8 -605.4; PbF2 -160.6.
ΔE = 5×(0.0) + 1×(-605.4) + 4×(-160.6) − 8×(-149.7) − 4×(0.0) ≈ -50 ± 13 kcal/mol

TlI3 + Ni -> NiI2 + TlI
Formation energies (kcal/mol): TlI3 -31; Ni 0; NiI2 -23; TlI -30.
ΔE = 1×(-23) + 1×(-30) − 1×(-31) − 1×(0) = -22 ± 2 kcal/mol

* * *

## Polymorphs of MgMo4Te4S4 (±7 meV/atom)

1) P1, 277.2 Å³ per formula unit, relative energy 1 meV/atom; a = 3.315 Å, b = 3.315 Å, c = 29.185 Å, α = 86.8 °, β = 86.8 °, γ = 60.0 °
   Mg: 2 Te at 3.11 Å, 6 Mg at 3.32 Å
   Te: 3 Mo at 2.68 Å, 0 to 1 Mg at 3.11 Å
   Mo: 0 to 6 Te at 2.68 Å, 0 to 6 Mo at 3.32 Å, 0 to 6 S at 2.44 Å
   S: 3 Mo at 2.44 Å

2) P1, 359.3 Å³ per formula unit, relative energy 12 meV/atom; a = 3.326 Å, b = 3.326 Å, c = 37.520 Å, α = 88.8 °, β = 88.2 °, γ = 60.0 °
   Mg: 1 S at 2.65 Å, 1 Te at 3.12 Å
   Te: 3 Mo at 2.68 Å, 0 to 1 Mg at 3.12 Å
   Mo: 0 to 6 Te at 2.68 Å, 0 to 6 Mo at 3.33 Å, 0 to 6 S at 2.44 Å
   S: 3 Mo at 2.44 Å, 0 to 1 Mg at 2.65 Å

3) P-3m1, 348.6 Å³ per formula unit, relative energy 5 meV/atom; a = 3.385 Å, c = 35.116 Å
   Mg: 6 S at 2.55 Å
   Te: 3 Mo at 2.69 Å
   Mo: 0 to 6 Te at 2.69 Å, 0 to 6 Mo at 3.39 Å, 0 to 6 S at 2.43–2.58 Å
   S: 0 to 3 Mg at 2.55 Å, 3 Mo at 2.43–2.58 Å

4) C2, 373.5 Å³ per formula unit, relative energy 0 meV/atom; a = 5.788 Å, b = 3.342 Å, c = 38.666 Å, β = 92.9 °
   Mg: 2 S at 2.65 Å
   Te: 3 Mo at 2.68 Å
   Mo: 0 to 6 Te at 2.68 Å, 0 to 6 Mo at 3.34 Å, 0 to 6 S at 2.44 Å
   S: 3 Mo at 2.44 Å, 0 to 1 Mg at 2.65 Å

* * *

## Polymorphs of MgMo4Te4Se2S2 (±8 kJ/mol)

a) P1, 385.4 Å³ per formula unit, energy above the lowest 15.0 kJ/mol
   Mg: 1 S at 2.64 Å, 1 Te at 3.11 Å
   Te: 3 Mo at 2.69 Å, 0 to 1 Mg at 3.11 Å
   Mo: 0 to 6 Se at 2.54 Å, 0 to 6 S at 2.44 Å, 0 to 6 Te at 2.69 Å, 0 to 6 Mo at 3.36 Å
   Se: 3 Mo at 2.54 Å
   S: 3 Mo at 2.44 Å, 0 to 1 Mg at 2.64 Å
b) Cm, 284.5 Å³ per formula unit, energy above the lowest 1.1 kJ/mol
   Mg: 1 Se at 2.82 Å, 1 Te at 3.07 Å
   Te: 3 Mo at 2.68 Å, 0 to 1 Mg at 3.07 Å
   Mo: 0 to 6 Se at 2.54 Å, 0 to 6 Te at 2.68 Å, 0 to 6 Mo at 3.35 Å, 0 to 6 S at 2.45 Å
   Se: 3 Mo at 2.54 Å, 0 to 1 Mg at 2.82 Å
   S: 3 Mo at 2.45 Å
c) R3m, 284.8 Å³ per formula unit, energy above the lowest 0.0 kJ/mol
   Mg: 1 Se at 2.82 Å, 1 Te at 3.07 Å
   Te: 3 Mo at 2.68 Å, 0 to 1 Mg at 3.07 Å
   Mo: 0 to 6 Se at 2.54 Å, 0 to 6 S at 2.45 Å, 0 to 6 Te at 2.68 Å, 0 to 6 Mo at 3.35 Å
   Se: 3 Mo at 2.54 Å, 0 to 1 Mg at 2.82 Å
   S: 3 Mo at 2.45 Å

* * *

## Polymorphs of Mo2TeSeS2 (±4 kJ/mol)

A) P3m1, 156.5 Å³ per formula unit, relative energy 1.7 kJ/mol
   Te: 3 Mo at 2.67 Å, 6 Te at 3.26 Å
   Mo: 0 to 6 Se at 2.52 Å, 0 to 6 S at 2.43 Å, 0 to 6 Te at 2.67 Å, 0 to 6 Mo at 3.26 Å
   Se: 3 Mo at 2.52 Å
   S: 3 Mo at 2.43 Å

B) P3m1, 164.0 Å³ per formula unit, relative energy 0.0 kJ/mol
   Te: 3 Mo at 2.68 Å, 6 Te at 3.26 Å
   Mo: 0 to 6 S at 2.42 Å, 0 to 6 Te at 2.68 Å, 0 to 6 Mo at 3.26 Å, 0 to 6 Se at 2.52 Å
   Se: 3 Mo at 2.52 Å
   S: 3 Mo at 2.42 Å

C) P3m1, 161.7 Å³ per formula unit, relative energy 0.3 kJ/mol
   Te: 3 Mo at 2.68 Å, 6 Te at 3.27 Å
   Mo: 0 to 6 S at 2.43 Å, 0 to 6 Te at 2.68 Å, 0 to 6 Mo at 3.27 Å, 0 to 6 Se at 2.52 Å
   Se: 3 Mo at 2.52 Å
   S: 3 Mo at 2.43 Å

D) P3m1, 158.4 Å³ per formula unit, relative energy 1.3 kJ/mol
   Te: 3 Mo at 2.67 Å, 6 Te at 3.27 Å
   Mo: 0 to 6 S at 2.43 Å, 0 to 6 Se at 2.52 Å, 0 to 6 Te at 2.67 Å, 0 to 6 Mo at 3.27 Å
   Se: 3 Mo at 2.52 Å
   S: 3 Mo at 2.43 Å